# AuIn3 polymorphs (calculated, from a machine-learned potential, ±3 kJ/mol)

A) P2_1/m, 90.9 Å³ per formula unit, relative energy 0.0 kJ/mol; a = 6.457 Å, b = 3.482 Å, c = 8.240 Å, β = 101.0 °
   In (0.787, 0.750, 0.458): 3 Au at 2.83–2.89 Å, 7 In at 3.10–3.48 Å
   In (0.194, 0.750, 0.932): 3 Au at 2.82–2.87 Å, 7 In at 2.95–3.48 Å
   In (0.555, 0.750, 0.760): 2 Au at 2.86 Å, 8 In at 2.95–3.48 Å
   Au (0.901, 0.250, 0.741): 8 In at 2.82–2.89 Å

B) I4/mmm, 88.5 Å³ per formula unit, relative energy 48.0 kJ/mol; a = 4.480 Å, c = 8.822 Å
   In (0.000, 0.500, 0.250): 8 In at 3.14–3.17 Å, 4 Au at 3.14 Å
   In (0.000, 0.000, 0.500): 8 In at 3.14 Å, 4 Au at 3.17 Å
   Au (0.000, 0.000, 0.000): 12 In at 3.14–3.17 Å

* * *

# A2InAuX6 (Fm-3m), volume per formula unit in Å³ (±2%)

| A \ X | Cl | Br | I |
| --- | --- | --- | --- |
| K | 271.9 | 315.3 |  |
| Rb |  | 317.6 | 390.7 |
| Cs | 280.1 | 321.9 | 394.9 |

* * *

# Relaxed crystal structures (±1.2 kcal/mol per atom)

### YAu2In
Space group Fm-3m (No. 225), 16 atoms in the conventional cell
Cell: a = 6.859 Å
Y ×4 at 0.0000 0.5000 0.5000
In ×4 at 0.5000 0.5000 0.5000
Au ×8 at 0.2500 0.2500 0.2500
Volume 80.7 Å³ per formula unit, formation energy -68 kcal/mol

---

### TeBrO3F5
Space group P2_1/c (No. 14), 40 atoms in the conventional cell
Cell: a = 5.119 Å, b = 6.101 Å, c = 19.328 Å, β = 90.55 °
Te ×4 at 0.2533 0.7160 0.0898
Br ×4 at 0.7526 0.1711 0.7396
O ×4 at 0.8960 0.1707 0.1864
O ×4 at 0.1121 0.6808 0.1786
O ×4 at 0.5538 0.7238 0.7576
F ×4 at 0.3914 0.7570 0.5038
F ×4 at 0.3993 0.5200 0.6140
F ×4 at 0.4415 0.0775 0.3837
F ×4 at 0.9601 0.8555 0.0583
F ×4 at 0.8855 0.5492 0.9343
Volume 150.9 Å³ per formula unit, formation energy -271 kcal/mol

* * *

# Isostructural EAu2In4, E = La, Ce, Pr, Nd and Eu, Pnma (No. 62)

| compound | a (Å) | b (Å) | c (Å) | E–In distance (Å) | formation energy (kcal/mol) |
| --- | --- | --- | --- | --- | --- |
| LaAu2In4 | 18.394 | 4.659 | 7.287 | 3.26 | −88 |
| CeAu2In4 | 18.338 | 4.627 | 7.302 | 3.25 | −86 |
| PrAu2In4 | 18.288 | 4.597 | 7.308 | 3.24 | −87 |
| NdAu2In4 | 18.222 | 4.575 | 7.347 | 3.24 | −86 |
| EuAu2In4 | 18.387 | 4.620 | 7.364 | 3.27 | −82 |

* * *

# Isostructural K3AuG6, G = F, Cl and Br, Fm-3m (No. 225) (±0.03 eV per atom)

compound	a (Å)	G–Au distance (Å)	energy of formation (eV per formula unit)
K3AuF6	9.017	2.08	-21.20
K3AuCl6	10.634	2.45	-13.15
K3AuBr6	11.169	2.59	-10.31

* * *

# Relaxed crystal structures (±1.2 kcal/mol per atom)

### RbKAu2
Space group Fm-3m (No. 225), 16 atoms in the conventional cell
Cell: a = 7.984 Å
K ×4 at 0.0000 0.5000 0.0000; neighbours 8 Au at 3.46 Å, 6 Rb at 3.99 Å
Rb ×4 at 0.0000 0.5000 0.5000; neighbours 8 Au at 3.46 Å, 6 K at 3.99 Å
Au ×8 at 0.7500 0.7500 0.2500; neighbours 4 K at 3.46 Å, 4 Rb at 3.46 Å
Volume 127.2 Å³ per formula unit, formation energy -9 kcal/mol
Same arrangement of atoms: CaEuZn2, LaEuZn2, YbAu2Cd, Be2PtZn

### KAuS5
Space group Ibam (No. 72), 56 atoms in the conventional cell
Cell: a = 8.177 Å, b = 10.695 Å, c = 15.400 Å
K ×4 at 0.0000 0.5000 0.2500; neighbours 8 S at 3.25–3.33 Å
K ×4 at 0.0000 0.0000 0.5000; neighbours 10 S at 3.20–3.64 Å
Au ×8 at 0.5000 0.6369 0.7500; neighbours 2 S at 2.31 Å
S ×16 at 0.7951 0.3263 0.6069; neighbours 2 S at 2.06 Å, 2 K at 3.33–3.46 Å
S ×16 at 0.2946 0.6410 0.8527; neighbours 1 S at 2.08 Å, 1 Au at 2.31 Å, 2 K at 3.20–3.25 Å
S ×8 at 0.9464 0.3375 0.5000; neighbours 2 S at 2.06 Å, 1 K at 3.64 Å
Volume 168.3 Å³ per formula unit, formation energy -60 kcal/mol

### KAuS
Space group Cmcm (No. 63), 12 atoms in the conventional cell
Cell: a = 6.245 Å, b = 7.850 Å, c = 6.432 Å
K ×4 at 0.0000 0.8718 0.7500; neighbours 5 S at 3.19–3.45 Å
Au ×4 at 0.5000 0.0000 0.5000; neighbours 2 S at 2.31 Å
S ×4 at 0.0000 0.2881 0.7500; neighbours 2 Au at 2.31 Å, 5 K at 3.19–3.45 Å
Volume 78.8 Å³ per formula unit, formation energy -53 kcal/mol